## Relaxed crystal structures (calculated, machine-learned potential, ±3 kJ/mol per atom)

### Ba2NdSbO6
Space group Fm-3m (No. 225), 40 atoms in the conventional cell
Cell: a = 8.526 Å
Ba ×8 at 0.2500 0.7500 0.7500; neighbours 12 O at 3.02 Å
Nd ×4 at 0.0000 0.5000 0.0000; neighbours 6 O at 2.28 Å
Sb ×4 at 0.0000 0.5000 0.5000; neighbours 6 O at 1.98 Å
O ×24 at 0.0000 0.5000 0.2679; neighbours 1 Sb at 1.98 Å, 1 Nd at 2.28 Å, 4 Ba at 3.02 Å
Volume 155.0 Å³ per formula unit, formation energy -2873 kJ/mol

### BaSrNdSbO6
Space group F-43m (No. 216), 40 atoms in the conventional cell
Cell: a = 8.476 Å
Ba ×4 at 0.0000 0.5000 0.0000; neighbours 12 O at 3.00 Å
Sr ×4 at 0.0000 0.5000 0.5000; neighbours 12 O at 3.00 Å
Nd ×4 at 0.7500 0.7500 0.7500; neighbours 6 O at 2.27 Å
Sb ×4 at 0.7500 0.2500 0.7500; neighbours 6 O at 1.97 Å
O ×24 at 0.0176 0.7500 0.7500; neighbours 1 Sb at 1.97 Å, 1 Nd at 2.27 Å, 2 Sr at 3.00 Å, 2 Ba at 3.00 Å
Volume 152.2 Å³ per formula unit, formation energy -2825 kJ/mol

### BaSrNdSbO6
Space group P-1 (No. 2), 20 atoms in the conventional cell
Cell: a = 5.963 Å, b = 5.968 Å, c = 8.424 Å, α = 89.60 °, β = 89.63 °, γ = 89.81 °
Ba ×2 at 0.5164 0.5046 0.7507; neighbours 12 O at 2.71–3.54 Å
Sr ×2 at 0.0253 0.9949 0.7479; neighbours 10 O at 2.58–3.37 Å
Nd ×1 at 0.5000 0.0000 0.0000; neighbours 6 O at 2.29–2.31 Å
Nd ×1 at 0.0000 0.5000 0.5000; neighbours 6 O at 2.29–2.32 Å
Sb ×1 at 0.0000 0.5000 0.0000; neighbours 6 O at 1.98 Å
Sb ×1 at 0.5000 0.0000 0.5000; neighbours 6 O at 1.98–2.00 Å
O ×2 at 0.2043 0.2433 0.0457; neighbours 1 Sb at 1.99 Å, 1 Nd at 2.31 Å, 2 Sr at 2.62–3.12 Å, 2 Ba at 2.84–3.46 Å
O ×2 at 0.7037 0.2599 0.4777; neighbours 1 Sb at 1.98 Å, 1 Nd at 2.29 Å, 2 Ba at 2.72–2.94 Å, 2 Sr at 2.92–3.37 Å
O ×2 at 0.7441 0.2926 0.0280; neighbours 1 Sb at 1.98 Å, 1 Nd at 2.29 Å, 2 Ba at 2.71–2.98 Å, 1 Sr at 2.89 Å
O ×2 at 0.2337 0.1945 0.4576; neighbours 1 Sb at 2.00 Å, 1 Nd at 2.32 Å, 2 Sr at 2.59–2.98 Å, 2 Ba at 2.91–3.54 Å
O ×2 at 0.0100 0.4252 0.7697; neighbours 1 Sb at 1.99 Å, 1 Nd at 2.31 Å, 1 Sr at 2.58 Å, 2 Ba at 2.98–3.06 Å
O ×2 at 0.4630 0.0547 0.7307; neighbours 1 Sb at 1.98 Å, 1 Nd at 2.30 Å, 2 Sr at 2.64–3.37 Å, 2 Ba at 2.71–3.30 Å
Volume 149.9 Å³ per formula unit, formation energy -2855 kJ/mol

### BaSrNdVO6
Space group P2 (No. 3), 40 atoms in the conventional cell
Cell: a = 8.228 Å, b = 8.368 Å, c = 8.262 Å, β = 90.15 °
Ba ×1 at 0.0000 0.0083 0.0000; neighbours 12 O at 2.77–3.20 Å
Ba ×1 at 0.5000 0.4898 0.5000; neighbours 12 O at 2.69–3.26 Å
Ba ×1 at 0.5000 0.4994 0.0000; neighbours 12 O at 2.67–3.33 Å
Ba ×1 at 0.0000 0.5088 0.0000; neighbours 12 O at 2.72–3.44 Å
Sr ×1 at 0.5000 0.9921 0.5000; neighbours 12 O at 2.55–3.26 Å
Sr ×1 at 0.0000 0.5606 0.5000; neighbours 8 O at 2.52–2.74 Å
Sr ×1 at 0.0000 0.9893 0.5000; neighbours 12 O at 2.59–3.37 Å
Sr ×1 at 0.5000 0.0569 0.0000; neighbours 8 O at 2.50–2.81 Å
Nd ×2 at 0.7576 0.2599 0.2572; neighbours 6 O at 2.19–2.43 Å
Nd ×2 at 0.7444 0.7610 0.7541; neighbours 6 O at 2.17–2.49 Å
V ×2 at 0.2558 0.7633 0.7526; neighbours 6 O at 1.78–2.11 Å
V ×2 at 0.2475 0.2523 0.2575; neighbours 6 O at 1.81–2.04 Å
O ×2 at 0.2801 0.9733 0.7725; neighbours 1 V at 1.78 Å, 1 Nd at 2.43 Å, 3 Sr at 2.70–3.22 Å, 1 Ba at 2.99 Å
O ×2 at 0.2930 0.0160 0.2174; neighbours 1 V at 2.04 Å, 1 Nd at 2.17 Å, 3 Sr at 2.50–3.37 Å, 1 Ba at 3.00 Å
O ×2 at 0.2508 0.7183 0.9672; neighbours 1 V at 1.81 Å, 1 Nd at 2.33 Å, 3 Ba at 2.72–3.20 Å
O ×2 at 0.2312 0.2628 0.0204; neighbours 1 V at 1.96 Å, 1 Nd at 2.30 Å, 3 Ba at 2.81–2.97 Å, 1 Sr at 2.81 Å
O ×2 at 0.0192 0.7756 0.7490; neighbours 1 V at 1.95 Å, 1 Nd at 2.27 Å, 2 Sr at 2.73 Å, 2 Ba at 2.85–3.05 Å
O ×2 at 0.9666 0.1996 0.7280; neighbours 1 V at 1.82 Å, 1 Nd at 2.33 Å, 1 Sr at 2.59 Å, 2 Ba at 2.77–3.44 Å
O ×2 at 0.2139 0.5180 0.7141; neighbours 1 V at 2.11 Å, 1 Nd at 2.19 Å, 1 Sr at 2.52 Å, 3 Ba at 2.95–3.33 Å
O ×2 at 0.2241 0.4664 0.2755; neighbours 1 V at 1.81 Å, 1 Nd at 2.49 Å, 1 Sr at 2.73 Å, 3 Ba at 2.93–3.23 Å
O ×2 at 0.2374 0.7817 0.5165; neighbours 1 V at 1.96 Å, 1 Nd at 2.25 Å, 3 Sr at 2.62–2.79 Å, 1 Ba at 3.26 Å
O ×2 at 0.2843 0.2092 0.4709; neighbours 1 V at 1.82 Å, 1 Nd at 2.31 Å, 2 Sr at 2.55–2.99 Å, 1 Ba at 2.95 Å
O ×2 at 0.4684 0.7155 0.7299; neighbours 1 V at 1.80 Å, 1 Nd at 2.31 Å, 2 Ba at 2.69–2.88 Å, 1 Sr at 3.01 Å
O ×2 at 0.5172 0.2744 0.7720; neighbours 1 V at 1.96 Å, 1 Nd at 2.28 Å, 2 Sr at 2.62–3.26 Å, 2 Ba at 2.67–2.88 Å
Volume 142.2 Å³ per formula unit, formation energy -2988 kJ/mol

### BaSrNdWO6
Space group P1 (No. 1), 40 atoms in the conventional cell
Cell: a = 8.352 Å, b = 8.381 Å, c = 8.507 Å, α = 89.83 °, β = 89.54 °, γ = 89.99 °
Ba ×1 at 0.0003 0.9837 0.9980; neighbours 12 O at 2.76–3.59 Å
Ba ×1 at 0.4994 0.5104 0.5018; neighbours 12 O at 2.71–3.42 Å
Ba ×1 at 0.5027 0.0016 0.0026; neighbours 12 O at 2.63–3.49 Å
Ba ×1 at 0.0010 0.4866 0.0016; neighbours 12 O at 2.68–3.37 Å
Sr ×1 at 0.9983 0.5027 0.4978; neighbours 9 O at 2.52–3.34 Å
Sr ×1 at 0.5058 0.5033 0.9983; neighbours 10 O at 2.53–3.31 Å
Sr ×1 at 0.4870 0.0271 0.4978; neighbours 10 O at 2.58–3.33 Å
Sr ×1 at 0.9964 0.9741 0.5023; neighbours 11 O at 2.56–3.38 Å
Nd ×1 at 0.2539 0.7492 0.7497; neighbours 6 O at 2.28–2.37 Å
Nd ×1 at 0.7459 0.7495 0.2524; neighbours 6 O at 2.28–2.36 Å
Nd ×1 at 0.7529 0.2478 0.7484; neighbours 6 O at 2.26–2.35 Å
Nd ×1 at 0.2456 0.2505 0.2504; neighbours 6 O at 2.27–2.36 Å
W ×1 at 0.7491 0.2498 0.2534; neighbours 6 O at 1.93–2.01 Å
W ×1 at 0.2498 0.2509 0.7469; neighbours 6 O at 1.91–2.01 Å
W ×1 at 0.2500 0.7493 0.2532; neighbours 6 O at 1.92–2.02 Å
W ×1 at 0.7498 0.7482 0.7476; neighbours 6 O at 1.92–2.01 Å
O ×1 at 0.9800 0.3056 0.2756; neighbours 1 W at 2.00 Å, 1 Nd at 2.28 Å, 2 Sr at 2.52–3.38 Å, 2 Ba at 2.78–3.59 Å
O ×1 at 0.0280 0.3031 0.7238; neighbours 1 W at 1.91 Å, 1 Nd at 2.35 Å, 2 Sr at 2.56–3.36 Å, 2 Ba at 2.83–3.55 Å
O ×1 at 0.0164 0.7143 0.2208; neighbours 1 W at 1.99 Å, 1 Nd at 2.29 Å, 2 Ba at 2.68–2.95 Å, 2 Sr at 2.95–3.24 Å
O ×1 at 0.9763 0.7126 0.7792; neighbours 1 W at 1.94 Å, 1 Nd at 2.35 Å, 2 Ba at 2.68–2.95 Å, 2 Sr at 2.98–3.22 Å
O ×1 at 0.7714 0.2358 0.0182; neighbours 1 W at 2.01 Å, 1 Nd at 2.30 Å, 3 Ba at 2.85–2.99 Å, 1 Sr at 3.16 Å
O ×1 at 0.7138 0.7593 0.9816; neighbours 1 W at 2.01 Å, 1 Nd at 2.32 Å, 3 Ba at 2.69–3.32 Å, 1 Sr at 2.76 Å
O ×1 at 0.2253 0.2248 0.9805; neighbours 1 W at 2.01 Å, 1 Nd at 2.32 Å, 3 Ba at 2.76–2.98 Å, 1 Sr at 3.31 Å
O ×1 at 0.2803 0.7757 0.0189; neighbours 1 W at 2.02 Å, 1 Nd at 2.31 Å, 3 Ba at 2.65–3.37 Å, 1 Sr at 2.96 Å
O ×1 at 0.7986 0.0256 0.2681; neighbours 1 W at 1.93 Å, 1 Nd at 2.36 Å, 2 Sr at 2.63–3.24 Å, 2 Ba at 2.86–3.37 Å
O ×1 at 0.2080 0.9751 0.2807; neighbours 1 W at 1.94 Å, 1 Nd at 2.34 Å, 2 Sr at 2.57–3.02 Å, 2 Ba at 2.98–3.41 Å
O ×1 at 0.8000 0.9826 0.7348; neighbours 1 W at 2.01 Å, 1 Nd at 2.26 Å, 2 Sr at 2.56–3.33 Å, 2 Ba at 2.81–3.36 Å
O ×1 at 0.2075 0.0172 0.7141; neighbours 1 W at 2.01 Å, 1 Nd at 2.30 Å, 2 Sr at 2.56–2.96 Å, 2 Ba at 2.97–3.49 Å
O ×1 at 0.5155 0.2034 0.2391; neighbours 1 W at 1.99 Å, 1 Nd at 2.29 Å, 2 Ba at 2.63–3.42 Å, 2 Sr at 2.66–3.24 Å
O ×1 at 0.4753 0.2047 0.7607; neighbours 1 W at 1.93 Å, 1 Nd at 2.35 Å, 2 Ba at 2.68–3.38 Å, 2 Sr at 2.69–3.23 Å
O ×1 at 0.4808 0.7977 0.2964; neighbours 1 W at 2.01 Å, 1 Nd at 2.28 Å, 1 Sr at 2.58 Å, 2 Ba at 2.98–3.03 Å
O ×1 at 0.5299 0.7979 0.7059; neighbours 1 W at 1.92 Å, 1 Nd at 2.37 Å, 1 Sr at 2.64 Å, 2 Ba at 2.99–3.06 Å
O ×1 at 0.7223 0.2634 0.4840; neighbours 1 W at 1.98 Å, 1 Nd at 2.27 Å, 1 Ba at 2.79 Å, 3 Sr at 2.79–3.34 Å
O ×1 at 0.7950 0.7261 0.5157; neighbours 1 W at 2.01 Å, 1 Nd at 2.29 Å, 2 Sr at 2.53–2.68 Å, 1 Ba at 3.06 Å
O ×1 at 0.2773 0.2745 0.5142; neighbours 1 W at 2.00 Å, 1 Nd at 2.27 Å, 1 Ba at 2.71 Å, 2 Sr at 2.72–3.02 Å
O ×1 at 0.2115 0.7144 0.4846; neighbours 1 W at 2.01 Å, 1 Nd at 2.31 Å, 2 Sr at 2.52–2.83 Å, 1 Ba at 2.95 Å
O ×1 at 0.6998 0.4751 0.2316; neighbours 1 W at 1.94 Å, 1 Nd at 2.34 Å, 1 Sr at 2.58 Å, 2 Ba at 2.85–3.18 Å
O ×1 at 0.2957 0.5269 0.2228; neighbours 1 W at 1.92 Å, 1 Nd at 2.36 Å, 1 Sr at 2.59 Å, 2 Ba at 2.93–3.13 Å
O ×1 at 0.7037 0.5166 0.7649; neighbours 1 W at 1.98 Å, 1 Nd at 2.29 Å, 2 Sr at 2.57–3.34 Å, 2 Ba at 2.83–3.22 Å
O ×1 at 0.3000 0.4830 0.7820; neighbours 1 W at 2.01 Å, 1 Nd at 2.28 Å, 1 Sr at 2.53 Å, 2 Ba at 2.91–3.11 Å
Volume 148.9 Å³ per formula unit, formation energy -2934 kJ/mol

### Ba2NdTaO6
Space group C2/m (No. 12), 20 atoms in the conventional cell
Cell: a = 10.416 Å, b = 6.017 Å, c = 6.074 Å, β = 125.33 °
Ba ×4 at 0.7511 0.0000 0.2551; neighbours 12 O at 2.70–3.38 Å
Nd ×2 at 0.5000 0.5000 0.0000; neighbours 6 O at 2.32 Å
Ta ×2 at 0.0000 0.5000 0.5000; neighbours 6 O at 1.99 Å
O ×8 at 0.9675 0.7333 0.6968; neighbours 1 Ta at 2.00 Å, 1 Nd at 2.32 Å, 4 Ba at 2.80–3.26 Å
O ×4 at 0.2304 0.5000 0.7910; neighbours 1 Ta at 1.99 Å, 1 Nd at 2.32 Å, 4 Ba at 2.70–3.38 Å
Volume 155.3 Å³ per formula unit, formation energy -3332 kJ/mol